## Crystal structures (computed, machine-learned potential, ±3 kJ/mol per atom)

### MgMo3P3O13
Space group P2_1/m (No. 11), 40 atoms in the conventional cell
Cell: a = 7.242 Å, b = 6.499 Å, c = 10.732 Å, β = 99.06 °
Mg ×2 at 0.1143 0.2500 0.6474
Mo ×2 at 0.8526 0.7500 0.7143
Mo ×2 at 0.2510 0.7500 0.9440
Mo ×2 at 0.5000 0.0000 0.5000
P ×2 at 0.7256 0.7500 0.9990
P ×2 at 0.2345 0.7500 0.2675
P ×2 at 0.8206 0.2500 0.3828
O ×2 at 0.8535 0.2500 0.2454
O ×4 at 0.2380 0.0635 0.9142
O ×2 at 0.2969 0.7500 0.1419
O ×4 at 0.7278 0.0436 0.4038
O ×2 at 0.1249 0.2500 0.0918
O ×2 at 0.3922 0.2500 0.3977
O ×2 at 0.5294 0.7500 0.9211
O ×4 at 0.1080 0.5699 0.2943
O ×2 at 0.0182 0.2500 0.4613
O ×2 at 0.5895 0.2500 0.6266
Volume 249.4 Å³ per formula unit, formation energy -4198 kJ/mol

### MgMo2P2O10
Space group P1 (No. 1), 15 atoms in the conventional cell
Cell: a = 5.261 Å, b = 5.444 Å, c = 7.203 Å, α = 107.77 °, β = 107.78 °, γ = 96.56 °
Mg ×1 at 0.4954 0.3630 0.7317
Mo ×1 at 0.2404 0.7619 0.9842
Mo ×1 at 0.2307 0.7392 0.4712
P ×1 at 0.9133 0.1172 0.7304
P ×1 at 0.5679 0.3780 0.2262
O ×1 at 0.1730 0.7962 0.2233
O ×1 at 0.3411 0.6693 0.7345
O ×1 at 0.9786 0.9790 0.8861
O ×1 at 0.3772 0.4156 0.3530
O ×1 at 0.6097 0.0168 0.5868
O ×1 at 0.5539 0.0842 0.1261
O ×1 at 0.9174 0.4143 0.8304
O ×1 at 0.8558 0.5190 0.3796
O ×1 at 0.1194 0.0913 0.6163
O ×1 at 0.4857 0.4894 0.0454
Volume 182.1 Å³ per formula unit, formation energy -3408 kJ/mol

### MgMoP2O7
Space group P1 (No. 1), 11 atoms in the conventional cell
Cell: a = 4.852 Å, b = 5.169 Å, c = 5.901 Å, α = 105.82 °, β = 91.31 °, γ = 97.43 °
Mg ×1 at 0.4444 0.2747 0.7938
Mo ×1 at 0.0231 0.8490 0.1075
P ×1 at 0.4213 0.7585 0.6696
P ×1 at 0.5964 0.3156 0.2469
O ×1 at 0.5301 0.4894 0.5063
O ×1 at 0.2387 0.9049 0.5535
O ×1 at 0.6719 0.9579 0.7850
O ×1 at 0.2676 0.6122 0.8369
O ×1 at 0.3137 0.1999 0.1115
O ×1 at 0.7615 0.1181 0.3094
O ×1 at 0.7314 0.4958 0.1036
Volume 140.9 Å³ per formula unit, formation energy -2337 kJ/mol

### MgMo2P2O10
Space group P1 (No. 1), 15 atoms in the conventional cell
Cell: a = 5.164 Å, b = 5.398 Å, c = 7.259 Å, α = 109.02 °, β = 108.13 °, γ = 92.48 °
Mg ×1 at 0.0612 0.2855 0.9056
Mo ×1 at 0.7477 0.7328 0.9781
Mo ×1 at 0.7504 0.2309 0.4639
P ×1 at 0.1451 0.8325 0.6990
P ×1 at 0.3734 0.6228 0.2568
O ×1 at 0.7848 0.0416 0.2147
O ×1 at 0.7388 0.3969 0.7472
O ×1 at 0.0402 0.9071 0.8895
O ×1 at 0.4871 0.8998 0.4083
O ×1 at 0.0816 0.0691 0.6253
O ×1 at 0.0528 0.5750 0.1585
O ×1 at 0.4555 0.8528 0.7837
O ×1 at 0.4377 0.4064 0.3482
O ×1 at 0.0062 0.5680 0.5339
O ×1 at 0.4521 0.5450 0.0555
Volume 179.4 Å³ per formula unit, formation energy -3297 kJ/mol

### MgMo2P2O9
Space group Pnma (No. 62), 56 atoms in the conventional cell
Cell: a = 14.719 Å, b = 6.511 Å, c = 6.838 Å
Mg ×4 at 0.7748 0.7500 0.9093
Mo ×4 at 0.8763 0.7500 0.3724
Mo ×4 at 0.0000 0.5000 0.0000
P ×4 at 0.9197 0.2500 0.3867
P ×4 at 0.6928 0.7500 0.4056
O ×8 at 0.3625 0.0496 0.5954
O ×4 at 0.4731 0.2500 0.3095
O ×4 at 0.9338 0.7500 0.1113
O ×4 at 0.7532 0.7500 0.2200
O ×8 at 0.3540 0.4321 0.1103
O ×4 at 0.0128 0.7500 0.4505
O ×4 at 0.7389 0.2500 0.0794
Volume 163.8 Å³ per formula unit, formation energy -3062 kJ/mol

### MgPb2MoO6
Space group Fm-3m (No. 225), 40 atoms in the conventional cell
Cell: a = 7.902 Å
Mg ×4 at 0.5000 0.5000 0.5000
Mo ×4 at 0.0000 0.0000 0.0000
Pb ×8 at 0.7500 0.7500 0.7500
O ×24 at 0.7584 0.0000 0.0000
Volume 123.4 Å³ per formula unit, formation energy -1819 kJ/mol
Same arrangement of atoms: Eu2HfNbO6, Cs2NaCeCl6, Cs2YAuI6, Ba2SmSbO6

### MgPb4Mo2O10
Space group C2 (No. 5), 34 atoms in the conventional cell
Cell: a = 14.952 Å, b = 5.915 Å, c = 7.145 Å, β = 112.56 °
Mg ×2 at 0.0000 0.8599 0.5000
Mo ×4 at 0.1890 0.0423 0.6849
Pb ×4 at 0.4736 0.9281 0.7391
Pb ×4 at 0.3723 0.4345 0.9096
O ×2 at 0.5000 0.1916 0.0000
O ×2 at 0.5000 0.7016 0.0000
O ×4 at 0.3111 0.9829 0.7100
O ×4 at 0.3838 0.3147 0.2498
O ×4 at 0.0926 0.0296 0.4153
O ×4 at 0.3311 0.7820 0.1938
Volume 291.8 Å³ per formula unit, formation energy -2541 kJ/mol

### MgPrMo2O6
Space group Pc (No. 7), 20 atoms in the conventional cell
Cell: a = 5.359 Å, b = 5.584 Å, c = 9.411 Å, β = 124.72 °
Pr ×2 at 0.7417 0.1933 0.7502
Mg ×2 at 0.2694 0.6973 0.7521
Mo ×2 at 0.0007 0.7472 0.9995
Mo ×2 at 0.5019 0.7455 0.5007
O ×2 at 0.1493 0.6763 0.2497
O ×2 at 0.7315 0.4622 0.9381
O ×2 at 0.3534 0.4586 0.5584
O ×2 at 0.2417 0.9337 0.5640
O ×2 at 0.6153 0.9358 0.9373
O ×2 at 0.8952 0.2081 0.2500
Volume 115.7 Å³ per formula unit, formation energy -2396 kJ/mol